# Relaxed crystal structure (computed, machine-learned potential, ±3 kJ/mol per atom)

### K2AgAsBr6
Space group Fm-3m (No. 225), 40 atoms in the conventional cell
Cell: a = 10.712 Å
K ×8 at 0.2500 0.2500 0.2500; neighbours 12 Br at 3.79 Å
Ag ×4 at 0.0000 0.0000 0.0000; neighbours 6 Br at 2.75 Å
As ×4 at 0.5000 0.0000 0.0000; neighbours 6 Br at 2.61 Å
Br ×24 at 0.7437 0.0000 0.0000; neighbours 1 As at 2.61 Å, 1 Ag at 2.75 Å, 4 K at 3.79 Å
Volume 307.3 Å³ per formula unit, formation energy -992 kJ/mol
Same arrangement of atoms: NaSr2OsO6, Rb2LiAlF6, Na2LiTlF6, K2LiNdBr6